Relaxed crystal structures (calculated, ±5 kJ/mol per atom)

### Ag2InGaTe4
Space group I-4 (No. 82), 16 atoms in the conventional cell
Cell: a = 6.367 Å, c = 12.345 Å
In ×2 at 0.0000 0.0000 0.0000
Ga ×2 at 0.0000 0.5000 0.7500
Ag ×2 at 0.5000 0.0000 0.7500
Ag ×2 at 0.0000 0.0000 0.5000
Te ×8 at 0.7586 0.7383 0.8701
Volume 250.2 Å³ per formula unit, formation energy -260 kJ/mol
Same arrangement of atoms: Cu2FeGeS4, ZnCu2SnS4, ZnCu2SnSe4, Ag2AlInS4

---

### SbI2F6
Space group P-1 (No. 2), 18 atoms in the conventional cell
Cell: a = 5.830 Å, b = 7.953 Å, c = 8.140 Å, α = 76.75 °, β = 78.84 °, γ = 79.84 °
Sb ×2 at 0.5601 0.7004 0.6824
I ×2 at 0.1187 0.8915 0.2324
I ×2 at 0.8884 0.7555 0.0657
F ×2 at 0.7199 0.5235 0.5699
F ×2 at 0.4370 0.8251 0.4863
F ×2 at 0.4146 0.8753 0.8065
F ×2 at 0.1754 0.1786 0.3837
F ×2 at 0.7064 0.4144 0.2406
F ×2 at 0.3095 0.4175 0.1192
Volume 178.4 Å³ per formula unit, formation energy -1598 kJ/mol

---

### CsMg14Co
Space group Amm2 (No. 38), 32 atoms in the conventional cell
Cell: a = 10.659 Å, b = 6.334 Å, c = 11.362 Å
Cs ×2 at 0.5000 0.0000 0.7130
Mg ×2 at 0.0000 0.5000 0.6621
Mg ×2 at 0.0000 0.0000 0.6564
Mg ×4 at 0.5000 0.7551 0.4537
Mg ×4 at 0.0000 0.7607 0.4129
Mg ×8 at 0.2449 0.7427 0.5744
Mg ×4 at 0.2812 0.0000 0.3169
Mg ×4 at 0.2168 0.5000 0.3316
Co ×2 at 0.5000 0.5000 0.6410
Volume 383.5 Å³ per formula unit, formation energy 360 kJ/mol

---

### KHgBr3O
Space group P2_1 (No. 4), 12 atoms in the conventional cell
Cell: a = 4.387 Å, b = 8.549 Å, c = 8.346 Å, β = 90.58 °
K ×2 at 0.4990 0.1520 0.0452
Hg ×2 at 0.9968 0.3075 0.5258
Br ×2 at 0.0080 0.3746 0.8205
Br ×2 at 0.9884 0.4291 0.2337
Br ×2 at 0.4992 0.6281 0.5390
O ×2 at 0.6007 0.4306 0.1725
Volume 156.5 Å³ per formula unit, formation energy -449 kJ/mol

---

### ErMnAl
Space group Imma (No. 74), 12 atoms in the conventional cell
Cell: a = 5.479 Å, b = 5.522 Å, c = 7.631 Å
Er ×4 at 0.0000 0.7500 0.8774
Mn ×4 at 0.7500 0.7500 0.2500
Al ×4 at 0.0000 0.0000 0.5000
Volume 57.7 Å³ per formula unit, formation energy -103 kJ/mol

---

### LuCoGa5
Space group P4/mmm (No. 123), 7 atoms in the conventional cell
Cell: a = 4.143 Å, c = 6.700 Å
Lu ×1 at 0.0000 0.0000 0.0000
Ga ×4 at 0.0000 0.5000 0.3076
Ga ×1 at 0.5000 0.5000 0.0000
Co ×1 at 0.0000 0.0000 0.5000
Volume 115.0 Å³ per formula unit, formation energy -334 kJ/mol
Same arrangement of atoms: URhGa5, YbRhIn5, TmRhIn5, GdRhIn5